Crystal structures (computed, machine-learned potential, ±3 kJ/mol per atom)

KCO3
Space group P2_1/c (No. 14), 20 atoms in the conventional cell
Cell: a = 3.798 Å, b = 6.034 Å, c = 13.257 Å, β = 98.10 °
K ×4 at 0.8298 0.3524 0.6305; neighbours 9 O at 2.73–3.38 Å
C ×4 at 0.4029 0.8346 0.6245; neighbours 3 O at 1.24–1.28 Å
O ×4 at 0.6201 0.8405 0.7075; neighbours 1 C at 1.28 Å, 4 K at 2.78–3.38 Å
O ×4 at 0.2996 0.6625 0.5779; neighbours 1 C at 1.24 Å, 3 K at 2.74–2.77 Å
O ×4 at 0.3038 0.0302 0.5958; neighbours 1 C at 1.28 Å, 2 K at 2.73–2.78 Å
Volume 75.2 Å³ per formula unit, formation energy -726 kJ/mol

KCO3
Space group P2_1/c (No. 14), 40 atoms in the conventional cell
Cell: a = 8.285 Å, b = 10.741 Å, c = 7.059 Å, β = 111.08 °
K ×4 at 0.6932 0.8416 0.7156; neighbours 9 O at 2.68–3.48 Å
K ×4 at 0.8100 0.0922 0.3110; neighbours 8 O at 2.58–3.11 Å
C ×4 at 0.4424 0.8730 0.2717; neighbours 3 O at 1.23–1.42 Å
C ×4 at 0.0379 0.6277 0.6630; neighbours 3 O at 1.23–1.42 Å
O ×4 at 0.1510 0.8404 0.0589; neighbours 1 C at 1.42 Å, 1 O at 1.44 Å, 2 K at 2.80–2.84 Å
O ×4 at 0.2976 0.9223 0.1128; neighbours 1 C at 1.42 Å, 1 O at 1.44 Å, 2 K at 2.80 Å
O ×4 at 0.5617 0.5501 0.8199; neighbours 1 C at 1.24 Å, 4 K at 2.58–3.48 Å
O ×4 at 0.0788 0.9599 0.2839; neighbours 1 C at 1.23 Å, 3 K at 2.71–2.85 Å
O ×4 at 0.4330 0.7682 0.3381; neighbours 1 C at 1.23 Å, 3 K at 2.69–2.87 Å
O ×4 at 0.9124 0.8008 0.1089; neighbours 1 C at 1.24 Å, 3 K at 2.68–3.11 Å
Volume 73.3 Å³ per formula unit, formation energy -779 kJ/mol

K3CO
Space group Pm-3m (No. 221), 5 atoms in the conventional cell
Cell: a = 5.139 Å
K ×3 at 0.5000 0.5000 0.0000; neighbours 2 O at 2.57 Å
C ×1 at 0.0000 0.0000 0.0000
O ×1 at 0.5000 0.5000 0.5000; neighbours 6 K at 2.57 Å
Volume 135.7 Å³ per formula unit, formation energy 82 kJ/mol

K4CO4
Space group I222 (No. 23), 18 atoms in the conventional cell
Cell: a = 5.113 Å, b = 5.736 Å, c = 9.797 Å
K ×8 at 0.6690 0.2746 0.6447; neighbours 6 O at 2.55–3.50 Å
C ×2 at 0.0000 0.0000 0.5000; neighbours 4 O at 1.43 Å
O ×8 at 0.1581 0.1426 0.5863; neighbours 1 C at 1.43 Å, 6 K at 2.55–3.50 Å
Volume 143.7 Å³ per formula unit, formation energy -1346 kJ/mol

K2CO3
Space group P6_3/mmc (No. 194), 12 atoms in the conventional cell
Cell: a = 5.702 Å, c = 6.791 Å
K ×2 at 0.6667 0.3333 0.7500; neighbours 6 O at 2.87 Å
K ×2 at 0.0000 0.0000 0.5000; neighbours 6 O at 2.63 Å
C ×2 at 0.3333 0.6667 0.7500; neighbours 3 O at 1.29 Å
O ×6 at 0.5941 0.7970 0.7500; neighbours 1 C at 1.29 Å, 4 K at 2.63–2.87 Å
Volume 95.6 Å³ per formula unit, formation energy -1146 kJ/mol
Same arrangement of atoms: Na2CO3

K4CO4
Space group P4_2/nmc (No. 137), 18 atoms in the conventional cell, origin choice 2
Cell: a = 7.034 Å, c = 5.395 Å
K ×8 at 0.5318 0.7500 0.6127; neighbours 6 O at 2.58–2.87 Å
C ×2 at 0.2500 0.7500 0.2500; neighbours 4 O at 1.43 Å
O ×8 at 0.0823 0.7500 0.1015; neighbours 1 C at 1.43 Å, 6 K at 2.58–2.87 Å
Volume 133.5 Å³ per formula unit, formation energy -1385 kJ/mol

---

Crystal structure

### K4CO4
Space group P-43m (No. 215), 9 atoms in the conventional cell
Cell: a = 5.200 Å
K ×4 at 0.2878 0.7122 0.7122
C ×1 at 0.0000 0.0000 0.0000
O ×4 at 0.1593 0.1593 0.8407
Volume 140.6 Å³ per formula unit, formation energy -1256 kJ/mol
Same arrangement of atoms: Rb4CO4, Na4CO4